Nb4N3 polymorphs (computed, ±5 kJ/mol)

A) I4/mmm, 82.1 Å³ per formula unit, energy above the lowest 0.0 kJ/mol
   Nb: 4 N at 2.14–2.19 Å
   Nb: 5 N at 2.19–2.22 Å
   N: 6 Nb at 2.14–2.19 Å
   N: 6 Nb at 2.19–2.22 Å

B) C2/m, 82.8 Å³ per formula unit, energy above the lowest 32.0 kJ/mol
   Nb: 5 N at 2.20–2.42 Å
   Nb: 4 N at 2.13–2.15 Å, 1 Nb at 2.69 Å
   N: 6 Nb at 2.15–2.42 Å
   N: 6 Nb at 2.13–2.20 Å


NaNbN2 polymorphs (±7 meV/atom)

1) Pbca, 60.7 Å³ per formula unit, relative energy 80 meV/atom
   Na: 5 N at 2.35–2.86 Å
   Na: 4 N at 2.48–2.72 Å
   Nb: 4 N at 1.92–1.95 Å
   Nb: 4 N at 1.92–1.95 Å
   N: 2 Nb at 1.93–1.95 Å, 2 Na at 2.46–2.50 Å
   N: 2 Nb at 1.92–1.94 Å, 3 Na at 2.35–2.86 Å
   N: 2 Nb at 1.94 Å, 2 Na at 2.48–2.57 Å
   N: 2 Nb at 1.92–1.95 Å, 2 Na at 2.48–2.57 Å
2) R-3m, 47.1 Å³ per formula unit, relative energy 0 meV/atom
   Na: 6 N at 2.49 Å
   Nb: 6 N at 2.10 Å
   N: 3 Nb at 2.10 Å, 3 Na at 2.49 Å


Mg2NbN3 polymorphs

A) C2/m, 61.9 Å³ per formula unit, relative energy 0 meV/atom; a = 5.338 Å, b = 9.232 Å, c = 5.334 Å, β = 109.6 °
   Mg (0.500, 0.663, 0.000): 6 N at 2.19–2.26 Å
   Mg (0.500, 0.000, 0.000): 6 N at 2.15–2.26 Å
   Mg (0.500, 0.500, 0.500): 6 N at 2.19–2.21 Å
   Nb (0.500, 0.168, 0.500): 6 N at 2.09–2.12 Å
   N (0.252, 0.826, 0.734): 2 Nb at 2.09 Å, 4 Mg at 2.19–2.26 Å
   N (0.732, 0.000, 0.738): 2 Nb at 2.12 Å, 4 Mg at 2.15–2.22 Å
B) Cmc2_1, 78.2 Å³ per formula unit, relative energy 65 meV/atom; a = 10.145 Å, b = 5.989 Å, c = 5.148 Å
   Mg (0.831, 0.662, 0.977): 4 N at 2.07–2.13 Å
   Nb (0.500, 0.669, 0.979): 4 N at 1.90–2.01 Å
   N (0.344, 0.175, 0.386): 1 Nb at 1.90 Å, 3 Mg at 2.07–2.11 Å
   N (0.500, 0.651, 0.365): 2 Nb at 1.99–2.01 Å, 2 Mg at 2.13 Å
C) C2/c, 73.0 Å³ per formula unit, relative energy 9 meV/atom; a = 9.471 Å, b = 6.135 Å, c = 5.686 Å, β = 117.8 °
   Mg (0.665, 0.419, 0.577): 5 N at 2.10–2.22 Å
   Nb (0.000, 0.410, 0.250): 5 N at 1.91–2.15 Å
   N (0.000, 0.099, 0.250): 1 Nb at 1.91 Å, 4 Mg at 2.10–2.21 Å
   N (0.844, 0.569, 0.926): 2 Nb at 2.00–2.15 Å, 3 Mg at 2.12–2.22 Å


Nb8N5 polymorphs (±2 kcal/mol)

A) P4/mmm, 162.8 Å³ per formula unit, relative energy 4.4 kcal/mol
   Nb: 4 N at 2.17 Å
   Nb: 5 N at 2.17–2.23 Å
   Nb: 2 N at 2.18 Å
   Nb: 4 N at 2.16 Å
   N: 6 Nb at 2.16–2.18 Å
   N: 6 Nb at 2.17–2.23 Å
B) Cmmm, 162.7 Å³ per formula unit, relative energy 0.0 kcal/mol
   Nb: 3 N at 2.17 Å
   Nb: 4 N at 2.15 Å
   Nb: 5 N at 2.17 Å
   N: 6 Nb at 2.18 Å
   N: 6 Nb at 2.15–2.17 Å


Relaxed crystal structure (±3 kJ/mol per atom)

MgNb2N2O2
Space group Imm2 (No. 44), 14 atoms in the conventional cell
Cell: a = 3.928 Å, b = 4.297 Å, c = 9.523 Å
Mg ×2 at 0.5000 0.5000 0.2678
Nb ×2 at 0.5000 0.0000 0.4896
Nb ×2 at 0.0000 0.0000 0.1893
N ×2 at 0.5000 0.5000 0.4849
N ×2 at 0.5000 0.0000 0.2635
O ×2 at 0.0000 0.5000 0.2173
O ×2 at 0.5000 0.5000 0.0082
Volume 80.4 Å³ per formula unit, formation energy -1169 kJ/mol


NaNb3O8 polymorphs (±8 kJ/mol)

a) Ibam, 131.6 Å³ per formula unit, relative energy 0.0 kJ/mol; a = 7.326 Å, b = 10.281 Å, c = 6.988 Å
   Na (0.500, 0.000, 0.250): 8 O at 2.45–2.65 Å
   Nb (0.746, 0.766, 0.500): 7 O at 1.82–2.34 Å
   Nb (0.000, 0.000, 0.250): 8 O at 2.06 Å
   O (0.199, 0.139, 0.799): 3 Nb at 1.95–2.34 Å, 1 Na at 2.65 Å
   O (0.983, 0.666, 0.000): 2 Nb at 1.82–2.23 Å, 2 Na at 2.45 Å
   O (0.105, 0.923, 0.000): 3 Nb at 1.95–2.06 Å
b) Pmmn, 168.2 Å³ per formula unit, relative energy 16.4 kJ/mol; a = 3.780 Å, b = 8.743 Å, c = 10.180 Å; origin choice 2
   Na (0.250, 0.750, 0.929): 5 O at 2.28–2.47 Å
   Nb (0.750, 0.750, 0.479): 6 O at 1.80–2.28 Å
   Nb (0.250, 0.558, 0.250): 6 O at 1.75–2.41 Å
   O (0.250, 0.422, 0.125): 1 Nb at 1.75 Å, 2 Na at 2.47 Å
   O (0.750, 0.908, 0.593): 2 Nb at 1.80–2.07 Å
   O (0.250, 0.089, 0.696): 3 Nb at 1.99–2.28 Å
   O (0.750, 0.250, 0.580): 4 Nb at 1.98–2.41 Å
   O (0.750, 0.250, 0.847): 2 Nb at 1.95 Å, 1 Na at 2.28 Å